Polymorphs of YTe (calculated, ±1.3 kJ/mol)

A) Fm-3m, 56.3 Å³ per formula unit, energy above the lowest 0.0 kJ/mol
   Y: 6 Te at 3.04 Å, 12 Y at 4.30 Å
   Te: 6 Y at 3.04 Å

B) P-6m2, 57.1 Å³ per formula unit, energy above the lowest 2.2 kJ/mol
   Y: 6 Te at 3.08 Å, 8 Y at 4.01–4.06 Å
   Te: 6 Y at 3.08 Å


Polymorphs of YTh (±7 meV/atom)

1) P-6m2, 64.7 Å³ per formula unit, relative energy 23 meV/atom
   Y: 6 Y at 3.57 Å, 6 Th at 3.58 Å
   Th: 6 Th at 3.57 Å, 6 Y at 3.58 Å
2) R-3m, 63.9 Å³ per formula unit, relative energy 0 meV/atom
   Y: 6 Th at 3.55 Å, 6 Y at 3.57 Å
   Th: 6 Y at 3.55 Å, 6 Th at 3.57 Å


Polymorphs of YTi2S4

A) Imm2, 134.6 Å³ per formula unit, relative energy 0 meV/atom; a = 7.184 Å, b = 7.389 Å, c = 10.143 Å
   Y (0.500, 0.742, 0.006): 6 S at 2.61–2.67 Å
   Ti (0.759, 0.000, 0.240): 6 S at 2.47–2.60 Å
   Ti (0.000, 0.781, 0.010): 6 S at 2.38–2.63 Å
   S (0.000, 0.239, 0.244): 3 Ti at 2.38–2.47 Å, 1 Y at 2.66 Å
   S (0.755, 0.000, 0.993): 3 Ti at 2.40–2.51 Å, 2 Y at 2.65 Å
   S (0.776, 0.500, 0.995): 3 Ti at 2.60–2.63 Å, 2 Y at 2.67 Å
   S (0.500, 0.232, 0.263): 3 Ti at 2.53 Å, 1 Y at 2.61 Å

B) I4_1/amd, 152.6 Å³ per formula unit, relative energy 216 meV/atom; a = 7.537 Å, c = 10.745 Å; origin choice 2
   Y (0.500, 0.750, 0.875): 4 S at 2.56 Å
   Ti (0.500, 0.000, 0.500): 6 S at 2.54 Å
   S (0.000, 0.026, 0.764): 3 Ti at 2.54 Å, 1 Y at 2.56 Å


Polymorphs of YVW2O8 (±8 kJ/mol)

A) Pc, 140.9 Å³ per formula unit, energy above the lowest 0.0 kJ/mol
   Y: 8 O at 2.17–2.93 Å
   V: 6 O at 2.06–2.25 Å
   W: 6 O at 1.81–2.12 Å
   O: 1 to 2 W at 1.81–2.12 Å, 0 to 1 V at 2.06–2.25 Å, 1 Y at 2.17–2.93 Å

B) P1, 146.6 Å³ per formula unit, energy above the lowest 80.1 kJ/mol
   Y: 6 O at 2.20–2.43 Å
   V: 6 O at 2.01–2.32 Å
   W: 6 O at 1.77–2.21 Å
   O: 1 to 2 W at 1.77–2.21 Å, 0 to 1 Y at 2.20–2.43 Å, 0 to 1 V at 2.01–2.32 Å